# Crystal structures (calculated, ±5 kJ/mol per atom)

MgCo6O7F5
Space group P1 (No. 1), 19 atoms in the conventional cell
Cell: a = 5.600 Å, b = 5.735 Å, c = 7.456 Å, α = 106.35 °, β = 99.10 °, γ = 113.82 °
Mg ×1 at 0.3412 0.0025 0.8370; neighbours 4 F at 1.94–1.99 Å, 2 O at 1.97 Å
Co ×1 at 0.3353 0.4925 0.8295; neighbours 4 O at 1.82–1.91 Å, 2 F at 2.26–2.39 Å
Co ×1 at 0.3419 0.9900 0.3320; neighbours 3 O at 1.90–1.93 Å, 3 F at 2.07–2.12 Å
Co ×1 at 0.6950 0.9711 0.6305; neighbours 3 O at 1.81–1.97 Å, 3 F at 1.98–2.25 Å
Co ×1 at 0.6458 0.5557 0.2066; neighbours 5 O at 1.87–1.91 Å
Co ×1 at 0.0065 0.4732 0.4766; neighbours 4 O at 1.85–1.92 Å, 1 F at 2.06 Å
Co ×1 at 0.9717 0.0196 0.0251; neighbours 2 O at 1.88–1.97 Å, 4 F at 1.96–2.19 Å
O ×1 at 0.0230 0.6917 0.3290; neighbours 3 Co at 1.87–1.90 Å
O ×1 at 0.3705 0.6931 0.6606; neighbours 3 Co at 1.91–1.97 Å, 1 Mg at 1.97 Å
O ×1 at 0.5644 0.8127 0.3656; neighbours 3 Co at 1.81–1.93 Å
O ×1 at 0.6370 0.3146 0.3394; neighbours 3 Co at 1.85–1.90 Å
O ×1 at 0.9815 0.3027 0.6595; neighbours 3 Co at 1.84–1.88 Å
O ×1 at 0.3002 0.3075 0.0064; neighbours 3 Co at 1.90–1.97 Å, 1 Mg at 1.97 Å
O ×1 at 0.6784 0.6929 0.0069; neighbours 3 Co at 1.82–1.88 Å
F ×1 at 0.4228 0.1712 0.6401; neighbours 1 Mg at 1.99 Å, 3 Co at 2.12–2.26 Å
F ×1 at 0.1077 0.1922 0.3129; neighbours 3 Co at 1.96–2.09 Å
F ×1 at 0.7374 0.1666 0.9311; neighbours 1 Mg at 1.94 Å, 2 Co at 1.96–2.13 Å
F ×1 at 0.2427 0.8318 0.0295; neighbours 1 Mg at 1.98 Å, 3 Co at 2.07–2.39 Å
F ×1 at 0.9385 0.8251 0.7179; neighbours 1 Mg at 1.98 Å, 2 Co at 1.98–2.19 Å
Volume 199.8 Å³ per formula unit, formation energy -3064 kJ/mol

Ru9Zn7Sb8
Space group Fm-3m (No. 225), 96 atoms in the conventional cell
Cell: a = 11.866 Å
Zn ×24 at 0.0000 0.2500 0.2500; neighbours 4 Ru at 2.58 Å, 6 Sb at 2.97 Å
Zn ×4 at 0.0000 0.5000 0.5000; neighbours 8 Ru at 2.53 Å, 6 Sb at 3.25 Å
Sb ×24 at 0.2738 0.0000 0.0000; neighbours 5 Ru at 2.68–2.73 Å, 5 Zn at 2.98–3.25 Å
Sb ×8 at 0.2500 0.2500 0.2500; neighbours 4 Ru at 2.60 Å, 6 Zn at 2.97 Å
Ru ×32 at 0.1233 0.1233 0.1233; neighbours 4 Zn at 2.53–2.58 Å, 4 Sb at 2.60–2.73 Å, 3 Ru at 2.93 Å
Ru ×4 at 0.5000 0.0000 0.0000; neighbours 6 Sb at 2.68 Å
Volume 417.7 Å³ per formula unit, formation energy -536 kJ/mol

FeN2Cl2
Space group Amm2 (No. 38), 10 atoms in the conventional cell
Cell: a = 3.337 Å, b = 8.051 Å, c = 7.625 Å
Fe ×2 at 0.5000 0.5000 0.9322; neighbours 1 N at 1.50 Å, 4 Cl at 2.35 Å
N ×2 at 0.5000 0.5000 0.3226
N ×2 at 0.5000 0.5000 0.7350; neighbours 1 Fe at 1.50 Å
Cl ×4 at 0.0000 0.6938 0.0050; neighbours 2 Fe at 2.35 Å
Volume 102.4 Å³ per formula unit, formation energy 482 kJ/mol

LiVF5
Space group Cmce (No. 64), 56 atoms in the conventional cell
Cell: a = 5.570 Å, b = 16.420 Å, c = 7.421 Å
Li ×8 at 0.5000 0.9312 0.7103; neighbours 5 F at 1.89–2.09 Å
V ×8 at 0.5000 0.1345 0.9117; neighbours 6 F at 1.71–1.93 Å
F ×16 at 0.7747 0.9043 0.5733; neighbours 1 V at 1.85 Å, 2 Li at 1.89–2.09 Å
F ×8 at 0.2500 0.1700 0.7500; neighbours 2 V at 1.93 Å
F ×8 at 0.5000 0.9583 0.2168; neighbours 1 V at 1.80 Å, 1 Li at 1.89 Å
F ×8 at 0.0000 0.2313 0.5036; neighbours 1 V at 1.71 Å
Volume 84.8 Å³ per formula unit, formation energy -2024 kJ/mol

Ca2DySbO6
Space group Fm-3m (No. 225), 40 atoms in the conventional cell
Cell: a = 8.216 Å
Ca ×8 at 0.7500 0.2500 0.7500; neighbours 12 O at 2.91 Å
Dy ×4 at 0.5000 0.5000 0.0000; neighbours 6 O at 2.16 Å
Sb ×4 at 0.5000 0.5000 0.5000; neighbours 6 O at 1.94 Å
O ×24 at 0.7634 0.0000 0.5000; neighbours 1 Sb at 1.94 Å, 1 Dy at 2.16 Å, 4 Ca at 2.91 Å
Volume 138.7 Å³ per formula unit, formation energy -2730 kJ/mol

MgMo2Se2S2
Space group Cm (No. 8), 14 atoms in the conventional cell
Cell: a = 8.818 Å, b = 3.243 Å, c = 9.702 Å, β = 112.74 °
Mg ×2 at 0.3805 0.5000 0.2940; neighbours 2 S at 2.51 Å, 3 Se at 2.69–2.87 Å
Mo ×2 at 0.6594 0.0000 0.9304; neighbours 5 S at 2.39–2.68 Å, 1 Se at 2.46 Å
Mo ×2 at 0.6687 0.5000 0.6476; neighbours 1 S at 2.38 Å, 5 Se at 2.46–2.62 Å
Se ×2 at 0.1404 0.5000 0.4267; neighbours 2 Mo at 2.62 Å, 3 Mg at 2.69–2.87 Å
Se ×2 at 0.4673 0.0000 0.6668; neighbours 4 Mo at 2.46–2.57 Å
S ×2 at 0.3458 0.0000 0.9055; neighbours 4 Mo at 2.38–2.68 Å
S ×2 at 0.1715 0.0000 0.1290; neighbours 2 Mo at 2.49 Å, 2 Mg at 2.51 Å
Volume 128.0 Å³ per formula unit, formation energy -447 kJ/mol

Rb3DyO3
Space group C2/m (No. 12), 28 atoms in the conventional cell
Cell: a = 7.672 Å, b = 12.159 Å, c = 7.136 Å, β = 98.57 °
Rb ×4 at 0.3601 0.0000 0.6383; neighbours 5 O at 2.63–3.12 Å
Rb ×4 at 0.5000 0.7023 0.5000; neighbours 6 O at 2.78–3.45 Å
Rb ×4 at 0.5000 0.2420 0.0000; neighbours 6 O at 2.84–3.46 Å
Dy ×4 at 0.1829 0.0000 0.1474; neighbours 4 O at 2.10–2.20 Å
O ×4 at 0.0983 0.0000 0.8383; neighbours 2 Dy at 2.17–2.20 Å, 5 Rb at 2.63–3.46 Å
O ×8 at 0.3127 0.1406 0.2682; neighbours 1 Dy at 2.10 Å, 6 Rb at 2.78–3.20 Å
Volume 164.6 Å³ per formula unit, formation energy -1446 kJ/mol

ErFe10Mo2N
Space group Immm (No. 71), 28 atoms in the conventional cell
Cell: a = 4.766 Å, b = 8.610 Å, c = 8.674 Å
Er ×2 at 0.0000 0.0000 0.0000; neighbours 2 N at 2.38 Å, 18 Fe at 3.06–3.28 Å, 2 Mo at 3.10 Å
Fe ×4 at 0.0000 0.5000 0.2795; neighbours 1 N at 1.91 Å, 8 Fe at 2.47–2.70 Å, 2 Mo at 2.71 Å, 2 Er at 3.06 Å
Fe ×4 at 0.5000 0.7779 0.0000; neighbours 1 N at 1.91 Å, 8 Fe at 2.49–2.70 Å, 2 Mo at 2.66 Å, 2 Er at 3.06 Å
Fe ×8 at 0.7500 0.2500 0.7500; neighbours 8 Fe at 2.38–2.64 Å, 2 Mo at 2.65 Å, 2 Er at 3.28 Å
Fe ×4 at 0.5000 0.5000 0.8591; neighbours 9 Fe at 2.44–2.69 Å, 4 Mo at 2.94 Å, 1 Er at 3.11 Å
Mo ×4 at 0.0000 0.3601 0.0000; neighbours 1 Mo at 2.41 Å, 12 Fe at 2.65–2.94 Å, 1 Er at 3.10 Å
N ×2 at 0.5000 0.0000 0.0000; neighbours 4 Fe at 1.91 Å, 2 Er at 2.38 Å
Volume 177.9 Å³ per formula unit, formation energy -125 kJ/mol